# Relaxed crystal structures (calculated, ±0.07 eV/atom)

Dy4Pt9Al24
Space group P-1 (No. 2), 37 atoms in the conventional cell
Cell: a = 7.462 Å, b = 7.463 Å, c = 13.045 Å, α = 79.05 °, β = 84.54 °, γ = 60.13 °
Dy ×2; neighbours 11 Al at 3.04–3.19 Å, 6 Pt at 3.26–3.51 Å, 3 Dy at 4.27–4.33 Å
Dy ×2; neighbours 11 Al at 3.04–3.19 Å, 6 Pt at 3.26–3.51 Å, 3 Dy at 4.27–4.33 Å
Al ×2; neighbours 3 Pt at 2.53–2.59 Å, 5 Al at 2.73–2.86 Å, 3 Dy at 3.04–3.17 Å
Al ×2; neighbours 4 Pt at 2.54–2.74 Å, 6 Al at 2.80–2.94 Å
Al ×2; neighbours 4 Pt at 2.53–2.67 Å, 6 Al at 2.88–2.92 Å, 1 Dy at 3.19 Å
Al ×2; neighbours 3 Pt at 2.51–2.53 Å, 5 Al at 2.80–2.89 Å, 2 Dy at 3.09 Å
Al ×2; neighbours 3 Pt at 2.50–2.53 Å, 5 Al at 2.81–2.89 Å, 2 Dy at 3.08 Å
Al ×2; neighbours 3 Pt at 2.51–2.53 Å, 5 Al at 2.80–2.88 Å, 2 Dy at 3.07 Å
Al ×2; neighbours 3 Pt at 2.53–2.59 Å, 5 Al at 2.73–2.86 Å, 3 Dy at 3.04–3.17 Å
Al ×2; neighbours 3 Pt at 2.55–2.62 Å, 5 Al at 2.78–2.81 Å, 2 Dy at 3.09 Å
Al ×2; neighbours 4 Pt at 2.53–2.67 Å, 6 Al at 2.88–2.92 Å, 1 Dy at 3.19 Å
Al ×2; neighbours 2 Pt at 2.49–2.55 Å, 6 Al at 2.66–2.87 Å, 2 Dy at 3.06–3.10 Å
Al ×2; neighbours 2 Pt at 2.49–2.55 Å, 6 Al at 2.66–2.85 Å, 2 Dy at 3.08 Å
Al ×2; neighbours 2 Pt at 2.50–2.55 Å, 6 Al at 2.66–2.86 Å, 2 Dy at 3.06–3.10 Å
Pt ×2; neighbours 8 Al at 2.49–2.74 Å, 2 Dy at 3.26 Å
Pt ×2; neighbours 8 Al at 2.53–2.62 Å, 4 Dy at 3.47–3.51 Å
Pt ×2; neighbours 8 Al at 2.49–2.74 Å, 2 Dy at 3.28 Å
Pt ×2; neighbours 8 Al at 2.50–2.73 Å, 2 Dy at 3.29 Å
Pt ×1; neighbours 8 Al at 2.55–2.59 Å, 4 Dy at 3.49 Å
Volume 618.5 Å³ per formula unit, formation energy -0.942 eV/atom

MnC2O6
Space group R-3 (No. 148), 27 atoms in the conventional cell
Cell: a = 4.532 Å, c = 15.060 Å
Mn ×3; neighbours 6 O at 1.89 Å
C ×6; neighbours 3 O at 1.28 Å
O ×18; neighbours 1 C at 1.28 Å, 1 Mn at 1.89 Å
Volume 89.3 Å³ per formula unit, formation energy -1.472 eV/atom

Na5InO4
Space group Pmmn (No. 59), 20 atoms in the conventional cell
Cell: a = 7.354 Å, b = 7.555 Å, c = 5.444 Å
Na ×8; neighbours 4 O at 2.29–2.48 Å
Na ×2; neighbours 4 O at 2.29–2.34 Å
In ×2; neighbours 4 O at 2.06–2.08 Å
O ×4; neighbours 1 In at 2.08 Å, 5 Na at 2.32–2.38 Å
O ×4; neighbours 1 In at 2.06 Å, 5 Na at 2.29–2.48 Å
Volume 151.2 Å³ per formula unit, formation energy -1.635 eV/atom

Tb3Th
Space group I4/mmm (No. 139), 8 atoms in the conventional cell
Cell: a = 5.004 Å, c = 9.991 Å
Tb ×4; neighbours 4 Th at 3.54 Å, 8 Tb at 3.54 Å
Tb ×2; neighbours 8 Tb at 3.54 Å, 6 Th at 3.54–5.00 Å
Th ×2; neighbours 14 Tb at 3.54–5.00 Å, 4 Th at 5.00 Å
Volume 125.1 Å³ per formula unit, formation energy 0.018 eV/atom

ThRhAl
Space group P-62m (No. 189), 9 atoms in the conventional cell
Cell: a = 7.156 Å, c = 4.106 Å
Th ×3; neighbours 6 Rh at 2.97–4.16 Å, 6 Al at 3.25–3.31 Å, 6 Th at 3.72–4.11 Å
Al ×3; neighbours 4 Rh at 2.63–2.83 Å, 2 Al at 2.86 Å, 6 Th at 3.25–3.31 Å
Rh ×2; neighbours 3 Al at 2.83 Å, 6 Th at 2.97 Å
Rh ×1; neighbours 6 Al at 2.63 Å, 6 Th at 2.99–4.16 Å
Volume 60.7 Å³ per formula unit, formation energy -0.902 eV/atom

LiFeP4O12
Space group C2/c (No. 15), 72 atoms in the conventional cell
Cell: a = 11.738 Å, b = 8.158 Å, c = 9.820 Å, β = 119.60 °
Li ×4; neighbours 6 O at 1.94–2.18 Å
Fe ×4; neighbours 6 O at 1.96–2.03 Å
P ×8; neighbours 4 O at 1.48–1.58 Å
P ×8; neighbours 4 O at 1.45–1.60 Å
O ×8; neighbours 1 P at 1.50 Å, 1 Fe at 2.03 Å, 1 Li at 2.18 Å
O ×8; neighbours 1 P at 1.45 Å, 1 Li at 1.94 Å
O ×8; neighbours 1 P at 1.50 Å, 1 Fe at 1.99 Å, 1 Li at 2.13 Å
O ×8; neighbours 2 P at 1.58–1.60 Å
O ×8; neighbours 2 P at 1.58–1.60 Å
O ×8; neighbours 1 P at 1.48 Å, 1 Fe at 1.96 Å
Volume 204.4 Å³ per formula unit, formation energy -2.391 eV/atom

BaLaCuTe3
Space group Pnma (No. 62), 24 atoms in the conventional cell
Cell: a = 11.814 Å, b = 4.496 Å, c = 14.721 Å
Ba ×4; neighbours 7 Te at 3.46–3.67 Å, 3 Cu at 3.94–4.15 Å, 2 Ba at 4.50 Å, 4 La at 4.70–5.06 Å
La ×4; neighbours 6 Te at 3.14–3.20 Å, 4 Cu at 3.69–3.80 Å, 2 La at 4.50 Å, 4 Ba at 4.70–5.06 Å
Cu ×4; neighbours 4 Te at 2.66–2.73 Å, 4 La at 3.69–3.80 Å, 3 Ba at 3.94–4.15 Å
Te ×4; neighbours 2 Cu at 2.73 Å, 2 La at 3.14 Å, 2 Ba at 3.46 Å
Te ×4; neighbours 1 Cu at 2.66 Å, 2 La at 3.17 Å, 2 Ba at 3.48 Å
Te ×4; neighbours 1 Cu at 2.68 Å, 2 La at 3.20 Å, 3 Ba at 3.48–3.67 Å
Volume 195.5 Å³ per formula unit, formation energy -1.539 eV/atom

Rb3ErF6
Space group Fm-3m (No. 225), 40 atoms in the conventional cell
Cell: a = 9.489 Å
Rb ×8; neighbours 12 F at 3.36 Å
Rb ×4; neighbours 6 F at 2.60 Å
Er ×4; neighbours 6 F at 2.14 Å
F ×24; neighbours 1 Er at 2.14 Å, 5 Rb at 2.60–3.36 Å
Volume 213.6 Å³ per formula unit, formation energy -3.498 eV/atom